## Relaxed crystal structure (computed, machine-learned potential, ±4 kJ/mol per atom)

### UPS
Space group P4/nmm (No. 129), 6 atoms in the conventional cell
Cell: a = 3.780 Å, c = 8.061 Å
U ×2; neighbours 5 S at 2.78–2.90 Å, 4 P at 2.89 Å
P ×2; neighbours 4 U at 2.89 Å
S ×2; neighbours 5 U at 2.78–2.90 Å
Volume 57.6 Å³ per formula unit, formation energy -434 kJ/mol

* * *

## Relaxed crystal structures (±0.7 kcal/mol per atom)

### V2PS10
Space group P2_1/c (No. 14), 104 atoms in the conventional cell
Cell: a = 12.614 Å, b = 7.310 Å, c = 23.561 Å, β = 95.83 °
V ×4 at 0.9786 0.0564 0.1380; neighbours 8 S at 2.37–2.58 Å, 1 V at 2.79 Å
V ×4 at 0.4773 0.9311 0.1330; neighbours 8 S at 2.37–2.60 Å, 1 V at 2.79 Å
V ×4 at 0.8126 0.0633 0.8663; neighbours 8 S at 2.36–2.60 Å, 1 V at 2.79 Å
V ×4 at 0.3122 0.9493 0.8619; neighbours 8 S at 2.37–2.58 Å, 1 V at 2.79 Å
P ×4 at 0.6820 0.3746 0.9215; neighbours 4 S at 1.99–2.12 Å
P ×4 at 0.8248 0.3868 0.1039; neighbours 4 S at 2.00–2.13 Å
S ×4 at 0.3825 0.3282 0.3000; neighbours 1 S at 2.00 Å, 2 V at 2.37–2.41 Å
S ×4 at 0.3391 0.3548 0.6603; neighbours 1 S at 2.02 Å, 2 V at 2.48 Å
S ×4 at 0.2991 0.9004 0.3499; neighbours 1 P at 2.00 Å, 1 V at 2.58 Å
S ×4 at 0.5375 0.0792 0.3807; neighbours 1 P at 2.00 Å, 1 V at 2.60 Å
S ×4 at 0.1740 0.4224 0.9645; neighbours 1 S at 2.07 Å, 1 P at 2.13 Å
S ×4 at 0.9029 0.6502 0.4299; neighbours 1 S at 2.01 Å, 2 V at 2.37–2.40 Å
S ×4 at 0.5947 0.8902 0.0611; neighbours 1 S at 2.01 Å, 2 V at 2.37 Å
S ×4 at 0.5447 0.1487 0.0707; neighbours 1 S at 2.01 Å, 2 V at 2.38 Å
S ×4 at 0.1633 0.3311 0.3494; neighbours 1 S at 2.02 Å, 2 V at 2.46 Å
S ×4 at 0.8799 0.8943 0.7893; neighbours 1 S at 2.00 Å, 2 V at 2.37–2.42 Å
S ×4 at 0.5751 0.4112 0.7116; neighbours 1 S at 2.00 Å, 2 V at 2.37–2.41 Å
S ×4 at 0.9561 0.1094 0.9379; neighbours 1 S at 2.01 Å, 2 V at 2.37 Å
S ×4 at 0.0741 0.8442 0.2021; neighbours 1 S at 2.00 Å, 2 V at 2.36–2.40 Å
S ×4 at 0.1536 0.5367 0.2919; neighbours 1 S at 2.02 Å, 2 V at 2.46 Å
S ×4 at 0.6748 0.5492 0.9931; neighbours 1 S at 2.07 Å, 1 P at 2.12 Å
S ×4 at 0.1810 0.8668 0.9316; neighbours 1 P at 2.03 Å, 2 V at 2.52 Å
S ×4 at 0.3453 0.9025 0.2016; neighbours 1 S at 2.02 Å, 2 V at 2.44 Å
S ×4 at 0.6826 0.3980 0.4403; neighbours 1 P at 2.04 Å, 2 V at 2.53 Å
S ×4 at 0.0325 0.9063 0.3511; neighbours 1 P at 2.00 Å, 1 V at 2.58 Å
S ×4 at 0.8085 0.4161 0.8792; neighbours 1 P at 1.99 Å, 1 V at 2.60 Å
Volume 270.2 Å³ per formula unit, formation energy -164 kcal/mol

### V2P4S13
Space group P-1 (No. 2), 38 atoms in the conventional cell
Cell: a = 9.037 Å, b = 9.652 Å, c = 11.564 Å, α = 71.94 °, β = 68.94 °, γ = 70.13 °
V ×2 at 0.6008 0.0043 0.6126; neighbours 6 S at 2.37–2.56 Å
V ×2 at 0.1046 0.5026 0.1106; neighbours 6 S at 2.34–2.55 Å
P ×2 at 0.2409 0.5712 0.2781; neighbours 4 S at 1.98–2.12 Å
P ×2 at 0.5036 0.2590 0.3926; neighbours 4 S at 1.99–2.11 Å
P ×2 at 0.2237 0.9336 0.2466; neighbours 4 S at 1.98–2.12 Å
P ×2 at 0.1273 0.2321 0.0198; neighbours 4 S at 1.99–2.10 Å
S ×2 at 0.1435 0.9995 0.0822; neighbours 2 P at 2.10 Å
S ×2 at 0.9017 0.2355 0.6460; neighbours 2 P at 2.12 Å
S ×2 at 0.9127 0.3634 0.1135; neighbours 1 P at 2.05 Å, 2 V at 2.52–2.55 Å
S ×2 at 0.5286 0.1827 0.2406; neighbours 1 P at 2.02 Å, 1 V at 2.37 Å
S ×2 at 0.2929 0.7903 0.5566; neighbours 1 P at 1.99 Å, 1 V at 2.49 Å
S ×2 at 0.4650 0.8652 0.2143; neighbours 1 P at 1.98 Å, 1 V at 2.48 Å
S ×2 at 0.8683 0.9134 0.6449; neighbours 1 P at 2.00 Å, 1 V at 2.40 Å
S ×2 at 0.3435 0.1541 0.5412; neighbours 1 P at 2.05 Å, 2 V at 2.51–2.56 Å
S ×2 at 0.0853 0.4407 0.3349; neighbours 1 P at 2.01 Å, 1 V at 2.43 Å
S ×2 at 0.4270 0.4953 0.3706; neighbours 2 P at 2.11 Å
S ×2 at 0.6745 0.3866 0.9091; neighbours 1 P at 1.98 Å, 1 V at 2.48 Å
S ×2 at 0.6936 0.7064 0.9577; neighbours 1 P at 2.02 Å, 1 V at 2.34 Å
S ×2 at 0.1201 0.2686 0.8423; neighbours 1 P at 1.99 Å, 1 V at 2.49 Å
Volume 432.4 Å³ per formula unit, formation energy -208 kcal/mol